# Polymorphs of Cr2VS4 (computed, ±7 meV/atom)

a) Cm, 110.2 Å³ per formula unit, relative energy 23 meV/atom
   V: 6 S at 2.35–2.52 Å
   Cr: 6 S at 2.32–2.50 Å
   Cr: 6 S at 2.37–2.46 Å
   S: 4 Cr at 2.46–2.50 Å, 1 V at 2.52 Å
   S: 3 Cr at 2.38–2.46 Å, 2 V at 2.51 Å
   S: 3 Cr at 2.32–2.39 Å, 1 V at 2.37 Å
   S: 2 Cr at 2.32–2.37 Å, 2 V at 2.35 Å

b) C2/m, 114.5 Å³ per formula unit, relative energy 0 meV/atom
   V: 6 S at 2.44–2.47 Å
   Cr: 6 S at 2.35–2.46 Å
   S: 3 Cr at 2.35–2.38 Å, 1 V at 2.44 Å
   S: 3 Cr at 2.43–2.46 Å, 2 V at 2.47 Å


# Crystal structure (±0.7 kcal/mol per atom)

Cr3VO8
Space group P1 (No. 1), 12 atoms in the conventional cell
Cell: a = 5.644 Å, b = 5.703 Å, c = 5.768 Å, α = 118.47 °, β = 90.71 °, γ = 119.45 °
V ×1; neighbours 6 O at 1.73–2.17 Å
Cr ×1; neighbours 6 O at 1.94–2.03 Å
Cr ×1; neighbours 6 O at 1.75–2.12 Å
Cr ×1; neighbours 6 O at 1.78–2.17 Å
O ×1; neighbours 3 Cr at 1.82–1.96 Å
O ×1; neighbours 2 Cr at 1.86–1.92 Å, 1 V at 1.98 Å
O ×1; neighbours 1 V at 1.73 Å, 2 Cr at 2.03–2.12 Å
O ×1; neighbours 2 Cr at 1.78–1.97 Å, 1 V at 2.04 Å
O ×1; neighbours 2 Cr at 1.75–1.94 Å, 1 V at 2.17 Å
O ×1; neighbours 1 V at 1.74 Å, 2 Cr at 1.99–2.17 Å
O ×1; neighbours 3 Cr at 1.88–1.96 Å
O ×1; neighbours 1 V at 1.81 Å, 2 Cr at 1.97–2.05 Å
Volume 134.5 Å³ per formula unit, formation energy -549 kcal/mol


# Polymorphs of Li4Mn3Cr3V2O16 (±4 kcal/mol)

a) P1, 266.4 Å³ per formula unit, energy above the lowest 0.5 kcal/mol; a = 5.707 Å, b = 5.734 Å, c = 9.327 Å, α = 89.3 °, β = 89.7 °, γ = 60.8 °
   Li: 4 O at 1.73–1.98 Å
   Mn: 6 O at 1.87–2.24 Å, 0 to 1 Mn at 2.81 Å
   V: 6 O at 1.75–2.13 Å
   Cr: 6 O at 1.93–2.05 Å
   O: 0 to 1 V at 1.75–2.13 Å, 1 Li at 1.73–1.98 Å, 0 to 2 Cr at 1.93–2.05 Å, 0 to 2 Mn at 1.87–2.24 Å
b) P1, 266.4 Å³ per formula unit, energy above the lowest 0.0 kcal/mol; a = 5.719 Å, b = 5.738 Å, c = 9.292 Å, α = 89.1 °, β = 89.9 °, γ = 60.9 °
   Li: 4 O at 1.73–1.97 Å
   Mn: 6 O at 1.85–2.25 Å, 0 to 1 Mn at 2.79 Å
   V: 6 O at 1.78–2.03 Å
   Cr: 6 O at 1.93–2.08 Å
   O: 1 Li at 1.73–1.97 Å, 0 to 2 Mn at 1.85–2.25 Å, 0 to 1 V at 1.78–2.03 Å, 0 to 2 Cr at 1.93–2.08 Å


# Crystal structures (±0.03 eV per atom)

### Li3Cr2VO6
Space group C2/m (No. 12), 24 atoms in the conventional cell
Cell: a = 12.730 Å, b = 2.894 Å, c = 5.830 Å, β = 103.75 °
Li ×2 at 0.0000 0.0000 0.0000
Li ×4 at 0.3310 0.0000 0.6666
V ×2 at 0.0000 0.0000 0.5000
Cr ×4 at 0.3331 0.0000 0.1667
O ×4 at 0.8369 0.0000 0.4029
O ×4 at 0.1724 0.0000 0.0700
O ×4 at 0.0053 0.5000 0.7404
Volume 104.3 Å³ per formula unit, formation energy -29.35 eV per formula unit

### Li4CrV3O8
Space group P2/m (No. 10), 16 atoms in the conventional cell
Cell: a = 5.034 Å, b = 5.812 Å, c = 5.086 Å, β = 109.33 °
Li ×2 at 0.5000 0.7462 0.0000
Li ×1 at 0.0000 0.5000 0.0000
Li ×1 at 0.0000 0.0000 0.0000
V ×1 at 0.5000 0.0000 0.5000
V ×2 at 0.0000 0.7503 0.5000
Cr ×1 at 0.5000 0.5000 0.5000
O ×4 at 0.2580 0.7477 0.2699
O ×2 at 0.2456 0.5000 0.7282
O ×2 at 0.2438 0.0000 0.7316
Volume 140.4 Å³ per formula unit, formation energy -39.83 eV per formula unit

### Li2CrVO4
Space group P1 (No. 1), 24 atoms in the conventional cell
Cell: a = 5.027 Å, b = 5.069 Å, c = 8.701 Å, α = 106.54 °, β = 90.04 °, γ = 99.43 °
Li ×1 at 0.9936 0.9977 0.9993
Li ×1 at 0.5049 0.0001 0.8323
Li ×1 at 0.9989 1.0000 0.6669
Li ×1 at 0.4963 0.0026 0.5038
Li ×1 at 0.0007 0.9997 0.3330
Li ×1 at 0.5056 0.9999 0.1647
V ×1 at 0.2500 0.5000 0.9168
V ×1 at 0.7496 0.5000 0.4167
V ×1 at 0.2503 0.4997 0.2499
Cr ×1 at 0.7499 0.5002 0.7503
Cr ×1 at 0.2497 0.5003 0.5838
Cr ×1 at 0.7504 0.4997 0.0826
O ×1 at 0.8742 0.2711 0.8785
O ×1 at 0.6260 0.7286 0.9547
O ×1 at 0.3799 0.2733 0.7114
O ×1 at 0.1196 0.7272 0.7868
O ×1 at 0.8803 0.2726 0.5470
O ×1 at 0.6185 0.7281 0.6230
O ×1 at 0.3775 0.2701 0.3803
O ×1 at 0.1222 0.7299 0.4563
O ×1 at 0.6228 0.7299 0.2866
O ×1 at 0.8783 0.2696 0.2098
O ×1 at 0.3814 0.2701 0.0445
O ×1 at 0.1194 0.7297 0.1209
Volume 69.8 Å³ per formula unit, formation energy -19.70 eV per formula unit

### Li4Cr3V3O12
Space group P-1 (No. 2), 22 atoms in the conventional cell
Cell: a = 5.027 Å, b = 5.857 Å, c = 7.695 Å, α = 77.91 °, β = 77.89 °, γ = 72.58 °
Li ×2 at 0.4916 0.8358 0.1648
Li ×2 at 0.0092 0.6693 0.3339
V ×2 at 0.0086 0.8254 0.6714
V ×1 at 0.0000 0.5000 0.0000
Cr ×2 at 0.4962 0.6713 0.8325
Cr ×1 at 0.5000 0.0000 0.5000
O ×2 at 0.7525 0.8156 0.9051
O ×2 at 0.2581 0.9874 0.7336
O ×2 at 0.7518 0.6879 0.5971
O ×2 at 0.7375 0.3589 0.9251
O ×2 at 0.2286 0.8667 0.4211
O ×2 at 0.2363 0.5256 0.7522
Volume 208.7 Å³ per formula unit, formation energy -53.01 eV per formula unit

### Li2CrVO4
Space group C2/m (No. 12), 32 atoms in the conventional cell
Cell: a = 10.083 Å, b = 5.815 Å, c = 5.804 Å, β = 125.00 °
Li ×4 at 0.7500 0.2500 0.0000
Li ×2 at 0.0000 0.0000 0.0000
Li ×2 at 0.0000 0.0000 0.5000
V ×2 at 0.0000 0.5000 0.0000
V ×2 at 0.0000 0.5000 0.5000
Cr ×4 at 0.2500 0.7500 0.5000
O ×4 at 0.7534 0.5000 0.7376
O ×8 at 0.9918 0.7375 0.7441
O ×4 at 0.2425 0.5000 0.7280
Volume 69.7 Å³ per formula unit, formation energy -19.68 eV per formula unit

### Li2CrVO4
Space group C2 (No. 5), 32 atoms in the conventional cell
Cell: a = 5.655 Å, b = 8.531 Å, c = 5.653 Å, β = 90.45 °
Li ×4 at 0.7505 0.2462 0.7521
Li ×2 at 0.5000 0.9964 0.5000
Li ×2 at 0.5000 0.5007 0.0000
V ×2 at 0.5000 0.4996 0.5000
V ×2 at 0.5000 0.0005 0.0000
Cr ×4 at 0.2508 0.7513 0.2479
O ×4 at 0.7451 0.9841 0.7538
O ×4 at 0.2511 0.0169 0.7489
O ×2 at 0.5000 0.2692 0.5000
O ×2 at 0.5000 0.7597 0.0000
O ×2 at 0.5000 0.2406 0.0000
O ×2 at 0.5000 0.7356 0.5000
Volume 68.2 Å³ per formula unit, formation energy -19.53 eV per formula unit


# Polymorphs of Li2Cr3VO8 (±2 kcal/mol)

A) P6_3mc, 133.1 Å³ per formula unit, relative energy 8.1 kcal/mol; a = 5.779 Å, c = 9.204 Å
   Li: 4 O at 1.72–1.96 Å
   V: 6 O at 1.81–2.03 Å
   Cr: 6 O at 1.92–2.08 Å
   O: 1 Li at 1.72–1.96 Å, 2 to 3 Cr at 1.92–2.08 Å, 0 to 1 V at 1.81–2.03 Å

B) P1, 139.7 Å³ per formula unit, relative energy 21.1 kcal/mol; a = 5.129 Å, b = 7.629 Å, c = 7.632 Å, α = 94.8 °, β = 95.1 °, γ = 108.9 °
   Li: 6 O at 1.92–2.36 Å
   V: 6 O at 1.77–2.20 Å
   Cr: 6 O at 1.92–2.05 Å
   O: 1 to 3 Cr at 1.92–2.05 Å, 1 to 2 Li at 1.92–2.36 Å, 0 to 2 V at 1.77–2.20 Å

C) R-3m, 137.8 Å³ per formula unit, relative energy 0.0 kcal/mol; a = 5.839 Å, c = 14.000 Å
   Li: 4 O at 1.88–1.97 Å
   V: 6 O at 1.89 Å
   Cr: 6 O at 1.95–1.99 Å
   O: 1 Li at 1.88–1.97 Å, 2 to 3 Cr at 1.95–1.99 Å, 0 to 1 V at 1.89 Å